Crystal structures (calculated, from a machine-learned potential, ±1.2 kcal/mol per atom)

### Na3LiGa4Si8O24
Space group P2 (No. 3), 40 atoms in the conventional cell
Cell: a = 5.255 Å, b = 8.637 Å, c = 9.311 Å, β = 104.09 °
Na ×1 at 0.5000 0.2991 0.0000; neighbours 8 O at 2.35–2.80 Å
Na ×1 at 0.5000 0.2021 0.5000; neighbours 8 O at 2.35–2.81 Å
Na ×1 at 0.0000 0.7030 0.0000; neighbours 8 O at 2.34–2.80 Å
Li ×1 at 0.0000 0.7597 0.5000; neighbours 4 O at 2.04–2.21 Å
Ga ×1 at 0.0000 0.4004 0.5000; neighbours 6 O at 1.90–2.10 Å
Ga ×1 at 0.5000 0.9049 0.0000; neighbours 6 O at 1.90–2.04 Å
Ga ×1 at 0.5000 0.5997 0.5000; neighbours 6 O at 1.90–2.06 Å
Ga ×1 at 0.0000 0.0964 0.0000; neighbours 6 O at 1.91–2.05 Å
Si ×2 at 0.8011 0.0902 0.2934; neighbours 4 O at 1.60–1.64 Å
Si ×2 at 0.3059 0.5934 0.7921; neighbours 4 O at 1.58–1.64 Å
Si ×2 at 0.7016 0.9094 0.7052; neighbours 4 O at 1.60–1.64 Å
Si ×2 at 0.1928 0.4092 0.2083; neighbours 4 O at 1.59–1.64 Å
O ×2 at 0.8008 0.2612 0.3583; neighbours 1 Si at 1.60 Å, 1 Ga at 1.90 Å, 1 Na at 2.35 Å
O ×2 at 0.3058 0.7616 0.8601; neighbours 1 Si at 1.58 Å, 1 Ga at 1.90 Å, 1 Na at 2.36 Å
O ×2 at 0.7094 0.7411 0.6356; neighbours 1 Si at 1.60 Å, 1 Ga at 1.90 Å, 1 Li at 2.21 Å
O ×2 at 0.1944 0.2406 0.1406; neighbours 1 Si at 1.59 Å, 1 Ga at 1.91 Å, 1 Na at 2.36 Å
O ×2 at 0.7260 0.0782 0.1127; neighbours 1 Si at 1.64 Å, 2 Ga at 1.98–2.04 Å, 1 Na at 2.35 Å
O ×2 at 0.2247 0.5842 0.6114; neighbours 1 Si at 1.63 Å, 2 Ga at 1.98–2.10 Å, 1 Li at 2.04 Å
O ×2 at 0.7752 0.9214 0.8860; neighbours 1 Si at 1.64 Å, 2 Ga at 2.00–2.05 Å, 1 Na at 2.34 Å
O ×2 at 0.2715 0.4226 0.3886; neighbours 1 Si at 1.63 Å, 2 Ga at 1.97–2.06 Å, 1 Na at 2.35 Å
O ×2 at 0.0850 0.0098 0.3569; neighbours 2 Si at 1.62 Å, 1 Na at 2.81 Å
O ×2 at 0.5906 0.5106 0.8520; neighbours 2 Si at 1.63 Å, 2 Na at 2.40–2.80 Å
O ×2 at 0.4168 0.9918 0.6454; neighbours 2 Si at 1.63 Å, 1 Na at 2.37 Å
O ×2 at 0.9085 0.4920 0.1461; neighbours 2 Si at 1.63 Å, 2 Na at 2.39–2.80 Å
Volume 409.8 Å³ per formula unit, formation energy -2635 kcal/mol

---

### NaLi3Ga4Si8O24
Space group C2 (No. 5), 80 atoms in the conventional cell
Cell: a = 11.561 Å, b = 8.595 Å, c = 9.496 Å, β = 121.16 °
Na ×2 at 0.5000 0.9184 0.0000; neighbours 8 O at 2.31–2.85 Å
Li ×2 at 0.5000 0.3789 0.5000; neighbours 4 O at 2.02–2.13 Å
Li ×4 at 0.7499 0.8682 0.7500; neighbours 4 O at 2.03–2.15 Å
Ga ×2 at 0.5000 0.5267 0.0000; neighbours 6 O at 1.91–2.08 Å
Ga ×2 at 0.5000 0.0257 0.5000; neighbours 6 O at 1.89–2.07 Å
Ga ×4 at 0.7497 0.2231 0.7492; neighbours 6 O at 1.89–2.08 Å
Si ×4 at 0.0023 0.7148 0.2062; neighbours 4 O at 1.59–1.64 Å
Si ×4 at 0.5021 0.7163 0.7043; neighbours 4 O at 1.59–1.64 Å
Si ×4 at 0.2464 0.0335 0.5446; neighbours 4 O at 1.59–1.64 Å
Si ×4 at 0.7506 0.0334 0.0450; neighbours 4 O at 1.59–1.64 Å
O ×4 at 0.9471 0.7062 0.3340; neighbours 1 Si at 1.64 Å, 2 Ga at 1.99–2.07 Å, 1 Li at 2.02 Å
O ×4 at 0.4438 0.7047 0.8287; neighbours 1 Si at 1.64 Å, 2 Ga at 1.97–2.08 Å, 1 Na at 2.31 Å
O ×4 at 0.8035 0.5410 0.4182; neighbours 1 Si at 1.64 Å, 2 Ga at 1.99–2.08 Å, 1 Li at 2.03 Å
O ×4 at 0.8052 0.0423 0.9169; neighbours 1 Si at 1.64 Å, 2 Ga at 1.97–2.07 Å, 1 Li at 2.03 Å
O ×4 at 0.0398 0.8834 0.1726; neighbours 1 Si at 1.59 Å, 1 Ga at 1.91 Å, 1 Li at 2.15 Å
O ×4 at 0.5400 0.8864 0.6739; neighbours 1 Si at 1.59 Å, 1 Ga at 1.89 Å, 1 Li at 2.15 Å
O ×4 at 0.2079 0.8640 0.5755; neighbours 1 Si at 1.59 Å, 1 Ga at 1.90 Å, 1 Li at 2.13 Å
O ×4 at 0.7213 0.8616 0.0804; neighbours 1 Si at 1.59 Å, 1 Ga at 1.89 Å, 1 Na at 2.31 Å
O ×4 at 0.8911 0.6296 0.0367; neighbours 2 Si at 1.62 Å, 1 Na at 2.34 Å
O ×4 at 0.3913 0.6356 0.5325; neighbours 2 Si at 1.62 Å
O ×4 at 0.3595 0.1124 0.7168; neighbours 2 Si at 1.62 Å, 1 Na at 2.85 Å
O ×4 at 0.8580 0.1187 0.2146; neighbours 2 Si at 1.61 Å
Volume 403.8 Å³ per formula unit, formation energy -2643 kcal/mol

---

### Li2NdGa
Space group Fm-3m (No. 225), 16 atoms in the conventional cell
Cell: a = 6.695 Å
Li ×8 at 0.7500 0.7500 0.7500; neighbours 4 Nd at 2.90 Å, 4 Ga at 2.90 Å
Nd ×4 at 0.5000 0.0000 0.0000; neighbours 8 Li at 2.90 Å, 6 Ga at 3.35 Å, 12 Nd at 4.73 Å
Ga ×4 at 0.0000 0.0000 0.0000; neighbours 8 Li at 2.90 Å, 6 Nd at 3.35 Å
Volume 75.0 Å³ per formula unit, formation energy -27 kcal/mol

---

### LiNi2Ga
Space group Fm-3m (No. 225), 16 atoms in the conventional cell
Cell: a = 5.660 Å
Li ×4 at 0.5000 0.5000 0.5000; neighbours 8 Ni at 2.45 Å, 6 Ga at 2.83 Å
Ga ×4 at 0.0000 0.0000 0.0000; neighbours 8 Ni at 2.45 Å, 6 Li at 2.83 Å
Ni ×8 at 0.2500 0.7500 0.2500; neighbours 4 Ga at 2.45 Å, 4 Li at 2.45 Å, 6 Ni at 2.83 Å
Volume 45.3 Å³ per formula unit, formation energy -32 kcal/mol

---

### LiNiGa2
Space group Fm-3m (No. 225), 16 atoms in the conventional cell
Cell: a = 5.855 Å
Li ×4 at 0.5000 0.0000 0.5000; neighbours 8 Ga at 2.54 Å, 6 Ni at 2.93 Å
Ga ×8 at 0.2500 0.7500 0.2500; neighbours 4 Ni at 2.54 Å, 4 Li at 2.54 Å, 6 Ga at 2.93 Å
Ni ×4 at 0.0000 0.0000 0.5000; neighbours 8 Ga at 2.54 Å, 6 Li at 2.93 Å
Volume 50.2 Å³ per formula unit, formation energy -38 kcal/mol

---

### Li5GaO2
Space group P222_1 (No. 17), 32 atoms in the conventional cell
Cell: a = 6.706 Å, b = 7.409 Å, c = 7.969 Å
Li ×4 at 0.1951 0.1926 0.1649; neighbours 2 O at 1.87–1.88 Å, 8 Li at 2.27–2.95 Å, 1 Ga at 2.93 Å
Li ×2 at 0.5000 0.0962 0.2500; neighbours 4 O at 1.89–2.04 Å, 7 Li at 2.21–2.48 Å
Li ×4 at 0.6610 0.1830 0.6435; neighbours 2 O at 1.83–1.87 Å, 8 Li at 2.48–2.95 Å, 1 Ga at 3.12 Å
Li ×2 at 0.5000 0.3941 0.2500; neighbours 2 O at 1.86 Å, 7 Li at 2.21–2.95 Å, 2 Ga at 2.86 Å
Li ×2 at 0.3209 0.5000 0.0000; neighbours 2 O at 1.93 Å, 6 Li at 2.45–2.76 Å
Li ×2 at 0.0000 0.1003 0.7500; neighbours 2 O at 1.85 Å, 6 Li at 2.50–2.91 Å, 2 Ga at 3.01 Å
Li ×4 at 0.6934 0.1549 0.0027; neighbours 3 O at 1.98–2.04 Å, 7 Li at 2.30–2.95 Å, 1 Ga at 2.95 Å
Ga ×4 at 0.8825 0.5236 0.1458; neighbours 2 Ga at 2.29–2.35 Å, 5 Li at 2.86–3.12 Å
O ×4 at 0.7485 0.0108 0.7984; neighbours 6 Li at 1.85–2.04 Å
O ×4 at 0.4292 0.7333 0.9415; neighbours 6 Li at 1.83–2.04 Å
Volume 99.0 Å³ per formula unit, formation energy -264 kcal/mol

---

Crystal structures (±0.7 kcal/mol per atom)

Li5GaO4
Space group Pbca (No. 61), 80 atoms in the conventional cell
Cell: a = 8.945 Å, b = 9.449 Å, c = 8.955 Å
Li ×8 at 0.8301 0.1298 0.6049
Li ×8 at 0.8849 0.8702 0.8947
Li ×8 at 0.8524 0.8680 0.6266
Li ×8 at 0.8795 0.3994 0.8308
Li ×8 at 0.9065 0.6321 0.8592
Ga ×8 at 0.8758 0.1338 0.8839
O ×8 at 0.9897 0.2602 0.9893
O ×8 at 0.9634 0.0122 0.7473
O ×8 at 0.7478 0.2498 0.7708
O ×8 at 0.7593 0.9866 0.4744
Volume 94.6 Å³ per formula unit, formation energy -502 kcal/mol

LiGaPO5
Space group P1 (No. 1), 16 atoms in the conventional cell
Cell: a = 4.641 Å, b = 5.854 Å, c = 6.954 Å, α = 101.94 °, β = 94.46 °, γ = 90.89 °
Li ×1 at 0.5149 0.2762 0.7766
Li ×1 at 0.4807 0.7119 0.2250
Ga ×1 at 0.0539 0.0300 0.0426
Ga ×1 at 0.9515 0.5339 0.5226
P ×1 at 0.5941 0.2251 0.3132
P ×1 at 0.4031 0.7680 0.6771
O ×1 at 0.7082 0.2587 0.5328
O ×1 at 0.2486 0.7526 0.4678
O ×1 at 0.7276 0.4533 0.2678
O ×1 at 0.2686 0.5414 0.7241
O ×1 at 0.7091 0.0032 0.1927
O ×1 at 0.3280 0.9876 0.8212
O ×1 at 0.2648 0.2193 0.2771
O ×1 at 0.7306 0.7592 0.6729
O ×1 at 0.8880 0.2509 0.9192
O ×1 at 0.1284 0.7289 0.0675
Volume 92.1 Å³ per formula unit, formation energy -383 kcal/mol

LiGaP4O12
Space group Pbcn (No. 60), 72 atoms in the conventional cell
Cell: a = 12.492 Å, b = 8.213 Å, c = 8.985 Å
Li ×4 at 0.5000 0.0039 0.7500
Ga ×4 at 0.5000 0.3691 0.7500
P ×8 at 0.6381 0.1791 0.5036
P ×8 at 0.8497 0.0363 0.5097
O ×8 at 0.6265 0.3659 0.8742
O ×8 at 0.9327 0.0357 0.6288
O ×8 at 0.7424 0.1018 0.5789
O ×8 at 0.8939 0.4092 0.8697
O ×8 at 0.5604 0.1920 0.6307
O ×8 at 0.8207 0.1433 0.9619
Volume 230.5 Å³ per formula unit, formation energy -1028 kcal/mol

LiGaPO5
Space group P-1 (No. 2), 16 atoms in the conventional cell
Cell: a = 5.036 Å, b = 5.230 Å, c = 7.212 Å, α = 105.35 °, β = 107.92 °, γ = 101.24 °
Li ×2 at 0.6985 0.3758 0.3103
Ga ×1 at 0.0000 0.0000 0.0000
Ga ×1 at 0.0000 0.0000 0.5000
P ×2 at 0.3187 0.6605 0.2642
O ×2 at 0.2992 0.8498 0.1368
O ×2 at 0.0958 0.6611 0.3712
O ×2 at 0.3731 0.2463 0.5647
O ×2 at 0.8739 0.0802 0.2388
O ×2 at 0.2865 0.3621 0.1363
Volume 83.1 Å³ per formula unit, formation energy -408 kcal/mol

LiGaSe2O6
Space group I-42d (No. 122), 80 atoms in the conventional cell
Cell: a = 10.489 Å, c = 9.787 Å
Li ×8 at 0.5644 0.2500 0.6250
Ga ×8 at 0.2891 0.2500 0.6250
Se ×16 at 0.4468 0.2740 0.9102
O ×16 at 0.4283 0.2054 0.7538
O ×16 at 0.3406 0.1819 0.9984
O ×16 at 0.0828 0.7044 0.4619
Volume 134.6 Å³ per formula unit, formation energy -354 kcal/mol

LiGaSiO4
Space group R3 (No. 146), 126 atoms in the conventional cell
Cell: a = 13.587 Å, c = 9.051 Å
Li ×9 at 0.0168 0.8100 0.4173
Li ×9 at 0.5452 0.6883 0.5814
Ga ×9 at 0.8043 0.7904 0.2492
Ga ×9 at 0.1958 0.2151 0.7492
Si ×9 at 0.4566 0.3206 0.4174
Si ×9 at 0.8039 0.7874 0.5837
O ×9 at 0.7850 0.8962 0.5932
O ×9 at 0.8691 0.7962 0.4288
O ×9 at 0.7968 0.5369 0.2647
O ×9 at 0.2173 0.4489 0.7594
O ×9 at 0.2133 0.0907 0.7249
O ×9 at 0.7929 0.9181 0.2276
O ×9 at 0.9888 0.6571 0.4162
O ×9 at 0.9954 0.3212 0.5842
Volume 80.4 Å³ per formula unit, formation energy -445 kcal/mol